# Relaxed crystal structure (computed, machine-learned potential, ±0.07 eV/atom)

### U2Co15Ge2
Space group P6_3/mmc (No. 194), 38 atoms in the conventional cell
Cell: a = 8.236 Å, c = 8.214 Å
U ×2 at 0.0000 0.0000 0.7500; neighbours 18 Co at 2.85–3.23 Å, 5 U at 4.11–4.76 Å
U ×2 at 0.3333 0.6667 0.2500; neighbours 2 Ge at 2.86 Å, 18 Co at 2.93–3.14 Å, 3 U at 4.76 Å
Co ×6 at 0.5000 0.5000 0.0000; neighbours 8 Co at 2.41–2.43 Å, 2 Ge at 2.51 Å, 2 U at 3.14 Å
Co ×12 at 0.3270 0.3633 0.7500; neighbours 9 Co at 2.39–3.29 Å, 2 Ge at 2.77 Å, 2 U at 2.85–2.93 Å
Co ×12 at 0.1628 0.8372 0.0241; neighbours 8 Co at 2.36–2.56 Å, 1 Ge at 2.63 Å, 3 U at 2.97–3.23 Å
Ge ×4 at 0.3333 0.6667 0.9024; neighbours 1 Ge at 2.50 Å, 12 Co at 2.51–2.77 Å, 1 U at 2.86 Å
Volume 241.3 Å³ per formula unit, formation energy -0.066 eV/atom

---

# Relaxed crystal structure (±0.7 kcal/mol per atom)

### LiW2P3O12
Space group C2 (No. 5), 72 atoms in the conventional cell
Cell: a = 14.979 Å, b = 8.721 Å, c = 8.622 Å, β = 124.96 °
Li ×4 at 0.2463 0.2009 0.2428; neighbours 4 O at 2.03–2.47 Å
P ×4 at 0.1475 0.3987 0.5018; neighbours 4 O at 1.50–1.54 Å
P ×2 at 0.0000 0.0454 0.0000; neighbours 4 O at 1.51–1.54 Å
P ×4 at 0.1449 0.6064 0.9981; neighbours 4 O at 1.52 Å
P ×2 at 0.5000 0.4637 0.5000; neighbours 4 O at 1.52 Å
W ×4 at 0.3903 0.2533 0.6715; neighbours 6 O at 1.97–2.07 Å
W ×4 at 0.8897 0.2550 0.1724; neighbours 6 O at 1.96–2.07 Å
O ×4 at 0.2360 0.3230 0.4900; neighbours 1 P at 1.54 Å, 1 W at 2.00 Å, 1 Li at 2.47 Å
O ×4 at 0.1569 0.4316 0.0037; neighbours 1 P at 1.53 Å, 1 W at 1.99 Å
O ×4 at 0.0640 0.0616 0.6779; neighbours 1 P at 1.52 Å, 1 W at 1.99 Å
O ×4 at 0.1638 0.5730 0.5189; neighbours 1 P at 1.53 Å, 1 Li at 2.03 Å, 1 W at 2.07 Å
O ×4 at 0.9132 0.1491 0.9899; neighbours 1 P at 1.54 Å, 1 W at 2.02 Å, 1 Li at 2.11 Å
O ×4 at 0.3436 0.1509 0.8210; neighbours 1 P at 1.52 Å, 1 W at 2.00 Å
O ×4 at 0.4648 0.1567 0.1770; neighbours 1 P at 1.53 Å, 1 W at 1.97 Å
O ×4 at 0.2323 0.6779 0.9814; neighbours 1 P at 1.53 Å, 1 W at 2.07 Å, 1 Li at 2.14 Å
O ×4 at 0.9606 0.3510 0.6726; neighbours 1 P at 1.50 Å, 1 W at 2.02 Å
O ×4 at 0.1605 0.3487 0.6838; neighbours 1 P at 1.53 Å, 1 W at 1.96 Å
O ×4 at 0.4171 0.3585 0.4972; neighbours 1 P at 1.53 Å, 1 W at 1.99 Å
O ×4 at 0.4393 0.4502 0.8217; neighbours 1 P at 1.51 Å, 1 W at 2.02 Å
Volume 230.8 Å³ per formula unit, formation energy -944 kcal/mol